## Relaxed crystal structure (calculated, machine-learned potential, ±0.05 eV/atom)

### Lu3Co29B10Si4
Space group P4/nmm (No. 129), 92 atoms in the conventional cell, origin choice 2
Cell: a = 11.075 Å, c = 7.774 Å
Lu ×4 at 0.0000 0.0000 0.0000; neighbours 16 Co at 2.84–3.29 Å, 4 Si at 3.18 Å
Lu ×2 at 0.7500 0.2500 0.5000; neighbours 16 Co at 2.93–3.25 Å, 4 Si at 3.23 Å, 4 B at 3.27 Å
Co ×16 at 0.0885 0.9243 0.3348; neighbours 3 B at 2.03–2.11 Å, 1 Si at 2.31 Å, 7 Co at 2.47–2.63 Å, 2 Lu at 2.91–2.93 Å
Co ×8 at 0.0205 0.2500 0.5270; neighbours 3 B at 2.06–2.12 Å, 9 Co at 2.51–2.56 Å, 1 Si at 2.52 Å, 1 Lu at 3.00 Å
Co ×8 at 0.5845 0.7500 0.9713; neighbours 3 B at 2.05–2.11 Å, 1 Si at 2.32 Å, 7 Co at 2.52–2.59 Å, 2 Lu at 2.93 Å
Co ×8 at 0.6332 0.6332 0.2478; neighbours 2 B at 2.13 Å, 9 Co at 2.49–2.63 Å, 2 Si at 2.65 Å, 1 Lu at 2.84 Å
Co ×8 at 0.6398 0.6398 0.6995; neighbours 4 B at 2.04–2.10 Å, 9 Co at 2.44–2.52 Å, 1 Lu at 3.20 Å
Co ×8 at 0.3605 0.7500 0.8876; neighbours 1 B at 1.90 Å, 3 Si at 2.36–2.40 Å, 6 Co at 2.45–2.59 Å, 3 Lu at 3.25–3.29 Å
Co ×2 at 0.2500 0.2500 0.5359; neighbours 12 Co at 2.49–2.54 Å
Si ×8 at 0.2500 0.9312 0.8257; neighbours 9 Co at 2.31–2.65 Å, 3 Lu at 3.18–3.23 Å
B ×8 at 0.4364 0.4364 0.5169; neighbours 1 B at 2.01 Å, 8 Co at 2.05–2.13 Å
B ×8 at 0.2500 0.5051 0.2640; neighbours 7 Co at 1.90–2.08 Å, 1 Lu at 3.27 Å
B ×2 at 0.2500 0.2500 0.1476; neighbours 1 B at 1.97 Å, 8 Co at 2.05–2.10 Å
B ×2 at 0.2500 0.2500 0.8940; neighbours 1 B at 1.97 Å, 8 Co at 2.11–2.14 Å
Volume 476.8 Å³ per formula unit, formation energy -0.377 eV/atom

* * *

## Relaxed crystal structures

Ba3V4P6O24
Space group P2_1 (No. 4), 74 atoms in the conventional cell
Cell: a = 9.830 Å, b = 9.871 Å, c = 9.894 Å, β = 90.02 °
Ba ×2 at 0.7931 0.2000 0.5446
Ba ×2 at 0.9328 0.5719 0.8324
Ba ×2 at 0.5700 0.4371 0.3026
V ×2 at 0.4184 0.0884 0.3336
V ×2 at 0.0921 0.9171 0.8376
V ×2 at 0.1446 0.3482 0.6031
V ×2 at 0.3524 0.6440 0.0992
P ×2 at 0.5388 0.7757 0.3834
P ×2 at 0.3744 0.9590 0.0240
P ×2 at 0.7302 0.1262 0.2094
P ×2 at 0.9574 0.2282 0.8724
P ×2 at 0.1298 0.0371 0.5202
P ×2 at 0.7773 0.8724 0.7122
O ×2 at 0.5114 0.9269 0.4006
O ×2 at 0.3387 0.9977 0.1685
O ×2 at 0.5787 0.1452 0.2373
O ×2 at 0.0029 0.0861 0.9072
O ×2 at 0.1444 0.0052 0.6695
O ×2 at 0.9207 0.8436 0.7633
O ×2 at 0.4512 0.7033 0.2782
O ×2 at 0.4888 0.0398 0.9585
O ×2 at 0.7999 0.0285 0.3088
O ×2 at 0.0448 0.2973 0.7653
O ×2 at 0.0368 0.9359 0.4471
O ×2 at 0.6977 0.9774 0.7913
O ×2 at 0.6892 0.7496 0.3556
O ×2 at 0.4079 0.8088 0.0097
O ×2 at 0.7589 0.0862 0.0647
O ×2 at 0.8110 0.2271 0.8155
O ×2 at 0.0724 0.1798 0.4996
O ×2 at 0.7834 0.9270 0.5657
O ×2 at 0.4950 0.7107 0.5197
O ×2 at 0.2476 0.9901 0.9364
O ×2 at 0.7959 0.2651 0.2461
O ×2 at 0.9640 0.3161 0.9987
O ×2 at 0.2709 0.0144 0.4572
O ×2 at 0.7000 0.7383 0.7190
Volume 480.0 Å³ per formula unit, formation energy -2.853 eV/atom

---

Ba4OF6
Space group P4_2/nmc (No. 137), 22 atoms in the conventional cell, origin choice 2
Cell: a = 8.653 Å, c = 6.212 Å
Ba ×8 at 0.2500 0.0039 0.0434
O ×2 at 0.7500 0.2500 0.7500
F ×8 at 0.9721 0.0279 0.2500
F ×4 at 0.2500 0.2500 0.2860
Volume 232.5 Å³ per formula unit, formation energy -3.918 eV/atom

---

PmSmRu2
Space group Fm-3m (No. 225), 16 atoms in the conventional cell
Cell: a = 6.850 Å
Pm ×4 at 0.0000 0.0000 0.0000
Sm ×4 at 0.5000 0.5000 0.5000
Ru ×8 at 0.2500 0.2500 0.7500
Volume 80.3 Å³ per formula unit, formation energy -0.173 eV/atom

---

Mg14BSb
Space group Pm (No. 6), 16 atoms in the conventional cell
Cell: a = 6.262 Å, b = 8.968 Å, c = 6.430 Å, β = 104.83 °
Mg ×1 at 0.3733 0.0000 0.0432
Mg ×1 at 0.9263 0.0000 0.6476
Mg ×1 at 0.4119 0.5000 0.6377
Mg ×1 at 0.3876 0.0000 0.5216
Mg ×1 at 0.8440 0.5000 0.0931
Mg ×1 at 0.9160 0.0000 0.1579
Mg ×2 at 0.1872 0.3165 0.9457
Mg ×2 at 0.5683 0.2925 0.3211
Mg ×2 at 0.1049 0.2800 0.4001
Mg ×2 at 0.6439 0.2216 0.8456
B ×1 at 0.2553 0.5000 0.2478
Sb ×1 at 0.8765 0.5000 0.6254
Volume 349.1 Å³ per formula unit, formation energy 0.081 eV/atom